# Crystal structures (calculated, ±0.7 kcal/mol per atom)

FeTiO3
Space group P1 (No. 1), 80 atoms in the conventional cell
Cell: a = 5.059 Å, b = 5.485 Å, c = 33.468 Å, α = 87.75 °, β = 89.55 °, γ = 63.15 °
Ti: neighbours 6 O at 1.83–2.26 Å
Fe: neighbours 6 O at 1.96–2.29 Å
O: neighbours 1 to 3 Ti at 1.83–2.26 Å, 1 to 3 Fe at 1.96–2.29 Å
Volume 51.7 Å³ per formula unit, formation energy -296 kcal/mol

Fe2TiO5
Space group Cmcm (No. 63), 32 atoms in the conventional cell
Cell: a = 3.719 Å, b = 9.796 Å, c = 9.882 Å
Ti ×4 at 0.5000 0.1814 0.7500; neighbours 6 O at 1.84–2.10 Å
Fe ×8 at 0.5000 0.1402 0.4383; neighbours 6 O at 1.92–2.16 Å
O ×8 at 0.5000 0.3074 0.5777; neighbours 3 Fe at 1.94–2.14 Å, 1 Ti at 2.10 Å
O ×8 at 0.5000 0.0475 0.6193; neighbours 1 Ti at 1.84 Å, 2 Fe at 1.92–2.01 Å
O ×4 at 0.0000 0.2476 0.7500; neighbours 2 Ti at 1.97 Å, 2 Fe at 2.16 Å
Volume 90.0 Å³ per formula unit, formation energy -419 kcal/mol

Fe4Ti2O9
Space group P1 (No. 1), 30 atoms in the conventional cell
Cell: a = 5.047 Å, b = 5.460 Å, c = 11.463 Å, α = 82.10 °, β = 77.32 °, γ = 89.91 °
Ti ×1 at 0.0454 0.3420 0.9000; neighbours 6 O at 1.85–2.09 Å, 1 Fe at 2.84 Å
Ti ×1 at 0.7145 0.0089 0.5717; neighbours 6 O at 1.86–2.10 Å
Ti ×1 at 0.2835 0.9891 0.4275; neighbours 6 O at 1.85–2.12 Å
Ti ×1 at 0.9512 0.6620 0.0991; neighbours 6 O at 1.86–2.13 Å
Fe ×1 at 0.5501 0.8414 0.9009; neighbours 6 O at 1.99–2.16 Å
Fe ×1 at 0.6184 0.3297 0.7641; neighbours 6 O at 1.93–2.13 Å
Fe ×1 at 0.1182 0.8233 0.7655; neighbours 6 O at 2.03–2.15 Å, 1 Ti at 2.84 Å
Fe ×1 at 0.7836 0.4956 0.4295; neighbours 6 O at 1.99–2.20 Å
Fe ×1 at 0.2131 0.5025 0.5698; neighbours 6 O at 1.96–2.16 Å
Fe ×1 at 0.8833 0.1766 0.2347; neighbours 6 O at 2.04–2.17 Å
Fe ×1 at 0.3844 0.6670 0.2366; neighbours 6 O at 1.93–2.15 Å
Fe ×1 at 0.4494 0.1592 0.0976; neighbours 6 O at 1.95–2.12 Å
O ×1 at 0.7816 0.5775 0.8327; neighbours 3 Fe at 1.93–2.10 Å, 1 Ti at 2.05 Å
O ×1 at 0.1719 0.6768 0.9424; neighbours 2 Ti at 1.89–2.09 Å, 2 Fe at 2.04–2.15 Å
O ×1 at 0.4954 0.9836 0.7262; neighbours 1 Ti at 1.86 Å, 3 Fe at 2.03–2.12 Å
O ×1 at 0.8924 0.0960 0.8380; neighbours 1 Ti at 1.85 Å, 3 Fe at 2.03–2.15 Å
O ×1 at 0.3645 0.1898 0.9347; neighbours 1 Ti at 1.91 Å, 3 Fe at 1.99–2.16 Å
O ×1 at 0.2858 0.4768 0.7323; neighbours 3 Fe at 1.94–2.12 Å, 1 Ti at 2.07 Å
O ×1 at 0.8487 0.3479 0.6019; neighbours 3 Fe at 1.95–2.12 Å, 1 Ti at 2.07 Å
O ×1 at 0.5480 0.7676 0.5066; neighbours 2 Ti at 1.88–2.07 Å, 2 Fe at 2.07–2.16 Å
O ×1 at 0.0314 0.8526 0.5979; neighbours 2 Ti at 1.87–2.12 Å, 2 Fe at 2.05–2.15 Å
O ×1 at 0.9643 0.1352 0.4039; neighbours 2 Ti at 1.85–2.08 Å, 2 Fe at 2.05–2.20 Å
O ×1 at 0.4370 0.2361 0.5002; neighbours 2 Ti at 1.93–2.10 Å, 2 Fe at 1.99–2.19 Å
O ×1 at 0.1683 0.6519 0.3999; neighbours 3 Fe at 1.94–2.07 Å, 1 Ti at 2.02 Å
O ×1 at 0.7192 0.5229 0.2633; neighbours 3 Fe at 1.93–2.10 Å, 1 Ti at 2.03 Å
O ×1 at 0.6368 0.8183 0.0682; neighbours 1 Ti at 1.88 Å, 3 Fe at 2.05–2.12 Å
O ×1 at 0.1147 0.9059 0.1607; neighbours 1 Ti at 1.86 Å, 3 Fe at 2.04–2.12 Å
O ×1 at 0.5006 0.0221 0.2725; neighbours 1 Ti at 1.86 Å, 3 Fe at 2.04–2.15 Å
O ×1 at 0.8186 0.3217 0.0571; neighbours 2 Ti at 1.90–2.13 Å, 2 Fe at 2.00–2.17 Å
O ×1 at 0.2259 0.4199 0.1645; neighbours 3 Fe at 1.93–2.12 Å, 1 Ti at 2.10 Å
Volume 152.6 Å³ per formula unit, formation energy -787 kcal/mol

Fe5Ti3O12
Space group P1 (No. 1), 20 atoms in the conventional cell
Cell: a = 5.071 Å, b = 5.464 Å, c = 7.394 Å, α = 84.58 °, β = 89.74 °, γ = 89.46 °
Ti ×1 at 0.0032 0.7111 0.3525; neighbours 6 O at 1.84–2.15 Å
Ti ×1 at 0.0032 0.7041 0.8553; neighbours 6 O at 1.86–2.15 Å
Ti ×1 at 0.5011 0.2144 0.3489; neighbours 6 O at 1.85–2.19 Å
Fe ×1 at 0.9961 0.2841 0.1406; neighbours 6 O at 1.98–2.19 Å
Fe ×1 at 0.4998 0.7912 0.6484; neighbours 6 O at 1.95–2.10 Å
Fe ×1 at 0.5028 0.2129 0.8530; neighbours 6 O at 1.94–2.16 Å
Fe ×1 at 0.0030 0.2847 0.6465; neighbours 6 O at 2.04–2.20 Å
Fe ×1 at 0.4940 0.7909 0.1440; neighbours 6 O at 2.03–2.19 Å
O ×1 at 0.8531 0.6624 0.5884; neighbours 2 Ti at 1.90–2.15 Å, 2 Fe at 1.98–2.20 Å
O ×1 at 0.8096 0.9843 0.2678; neighbours 2 Ti at 1.84–2.12 Å, 2 Fe at 2.05–2.18 Å
O ×1 at 0.6312 0.1524 0.5866; neighbours 1 Ti at 1.88 Å, 3 Fe at 2.09–2.13 Å
O ×1 at 0.3709 0.1523 0.1002; neighbours 3 Fe at 1.94–2.06 Å, 1 Ti at 2.02 Å
O ×1 at 0.8430 0.3571 0.8952; neighbours 3 Fe at 1.94–2.08 Å, 1 Ti at 2.06 Å
O ×1 at 0.3103 0.5042 0.7550; neighbours 3 Fe at 1.94–2.18 Å, 1 Ti at 2.07 Å
O ×1 at 0.6861 0.4924 0.2662; neighbours 2 Ti at 1.85–2.15 Å, 2 Fe at 2.03–2.19 Å
O ×1 at 0.1261 0.6625 0.0924; neighbours 2 Ti at 1.86–2.06 Å, 2 Fe at 2.05–2.17 Å
O ×1 at 0.6755 0.8509 0.8910; neighbours 1 Ti at 1.87 Å, 3 Fe at 2.06–2.15 Å
O ×1 at 0.3239 0.8512 0.4085; neighbours 2 Ti at 1.87–2.19 Å, 2 Fe at 1.99–2.19 Å
O ×1 at 0.1975 0.9814 0.7629; neighbours 1 Ti at 1.89 Å, 3 Fe at 2.04–2.16 Å
O ×1 at 0.1695 0.3556 0.3963; neighbours 2 Ti at 1.89–2.11 Å, 2 Fe at 2.04–2.16 Å
Volume 204.0 Å³ per formula unit, formation energy -1078 kcal/mol

Fe7Ti5O18
Space group P-1 (No. 2), 60 atoms in the conventional cell
Cell: a = 7.449 Å, b = 7.450 Å, c = 11.536 Å, α = 92.98 °, β = 104.12 °, γ = 94.38 °
Ti ×2 at 0.8905 0.8954 0.0713; neighbours 6 O at 1.84–2.12 Å
Ti ×2 at 0.4405 0.0979 0.5978; neighbours 6 O at 1.85–2.16 Å
Ti ×2 at 0.7226 0.3966 0.7347; neighbours 6 O at 1.84–2.09 Å
Ti ×2 at 0.3850 0.3947 0.0710; neighbours 6 O at 1.84–2.13 Å
Ti ×2 at 0.9496 0.6058 0.5990; neighbours 6 O at 1.85–2.13 Å
Fe ×2 at 0.1123 0.6057 0.9275; neighbours 6 O at 1.98–2.20 Å
Fe ×2 at 0.7239 0.8957 0.7355; neighbours 6 O at 2.02–2.20 Å
Fe ×2 at 0.6091 0.1058 0.9301; neighbours 6 O at 1.96–2.14 Å
Fe ×2 at 0.5589 0.3960 0.4054; neighbours 6 O at 2.04–2.20 Å
Fe ×2 at 0.2245 0.3953 0.7346; neighbours 6 O at 2.01–2.19 Å
Fe ×2 at 0.2260 0.8915 0.7367; neighbours 6 O at 1.93–2.13 Å
Fe ×2 at 0.0517 0.8991 0.4019; neighbours 6 O at 2.05–2.19 Å
O ×2 at 0.2558 0.3608 0.3375; neighbours 2 Ti at 1.88–2.04 Å, 2 Fe at 2.08–2.19 Å
O ×2 at 0.1626 0.5069 0.1061; neighbours 2 Ti at 1.90–2.03 Å, 2 Fe at 2.09–2.18 Å
O ×2 at 0.0973 0.8598 0.0071; neighbours 2 Ti at 1.89–2.08 Å, 2 Fe at 2.08–2.12 Å
O ×2 at 0.9917 0.0028 0.7777; neighbours 1 Ti at 1.84 Å, 3 Fe at 2.02–2.19 Å
O ×2 at 0.6953 0.8413 0.9054; neighbours 2 Ti at 1.87–2.10 Å, 2 Fe at 2.08–2.14 Å
O ×2 at 0.7560 0.8532 0.3355; neighbours 1 Ti at 1.86 Å, 3 Fe at 2.01–2.14 Å
O ×2 at 0.6746 0.9953 0.5566; neighbours 2 Ti at 1.85–2.10 Å, 2 Fe at 2.06–2.19 Å
O ×2 at 0.6479 0.0040 0.0998; neighbours 3 Fe at 1.97–2.10 Å, 1 Ti at 2.12 Å
O ×2 at 0.5644 0.1434 0.3301; neighbours 3 Fe at 1.93–2.09 Å, 1 Ti at 2.02 Å
O ×2 at 0.6340 0.1634 0.7706; neighbours 2 Ti at 1.91–2.16 Å, 2 Fe at 1.96–2.20 Å
O ×2 at 0.5310 0.3342 0.5752; neighbours 2 Ti at 1.89–2.04 Å, 2 Fe at 2.09–2.18 Å
O ×2 at 0.5846 0.3488 0.9992; neighbours 2 Ti at 1.91–2.13 Å, 2 Fe at 1.98–2.20 Å
O ×2 at 0.4965 0.5108 0.7767; neighbours 2 Ti at 1.84–2.09 Å, 2 Fe at 2.07–2.20 Å
O ×2 at 0.1957 0.3354 0.9054; neighbours 2 Ti at 1.85–2.08 Å, 2 Fe at 2.10–2.17 Å
O ×2 at 0.1724 0.4948 0.5558; neighbours 2 Ti at 1.88–2.06 Å, 2 Fe at 2.04–2.18 Å
O ×2 at 0.0793 0.6490 0.3278; neighbours 2 Ti at 1.84–2.13 Å, 2 Fe at 2.05–2.19 Å
O ×2 at 0.1373 0.6504 0.7639; neighbours 3 Fe at 1.93–2.09 Å, 1 Ti at 2.06 Å
O ×2 at 0.0287 0.8366 0.5707; neighbours 1 Ti at 1.85 Å, 3 Fe at 2.07–2.13 Å
Volume 308.7 Å³ per formula unit, formation energy -1675 kcal/mol

FeTiO3
Space group R-3 (No. 148), 30 atoms in the conventional cell
Cell: a = 5.065 Å, c = 13.998 Å
Ti ×6 at 0.3333 0.6667 0.3123; neighbours 6 O at 1.87–2.08 Å
Fe ×6 at 0.6667 0.3333 0.1881; neighbours 6 O at 2.07–2.18 Å
O ×18 at 0.9828 0.6272 0.0787; neighbours 2 Ti at 1.87–2.08 Å, 2 Fe at 2.07–2.18 Å
Volume 51.8 Å³ per formula unit, formation energy -297 kcal/mol

Fe5Ti12O32
Space group R3 (No. 146), 147 atoms in the conventional cell
Cell: a = 11.716 Å, c = 14.351 Å
Ti ×9 at 0.1837 0.8620 0.7062; neighbours 6 O at 1.74–2.20 Å, 1 Ti at 2.88 Å
Ti ×9 at 0.3257 0.4172 0.5379; neighbours 6 O at 1.84–2.08 Å, 1 Ti at 2.83 Å
Ti ×9 at 0.0998 0.9200 0.5327; neighbours 6 O at 1.81–2.14 Å, 2 Ti at 2.83–2.88 Å
Ti ×9 at 0.1684 0.0701 0.2228; neighbours 6 O at 1.74–2.19 Å
Fe ×9 at 0.3356 0.1784 0.4192; neighbours 4 O at 1.86–1.91 Å
Fe ×3 at 0.0000 0.0000 0.7400; neighbours 4 O at 1.87 Å
Fe ×3 at 0.0000 0.0000 0.0041; neighbours 4 O at 1.78–1.87 Å
O ×9 at 0.0949 0.1726 0.7874; neighbours 1 Fe at 1.88 Å, 2 Ti at 1.95–1.98 Å
O ×9 at 0.4245 0.3555 0.4644; neighbours 1 Fe at 1.91 Å, 3 Ti at 1.95–2.20 Å
O ×9 at 0.4335 0.0972 0.4522; neighbours 1 Fe at 1.88 Å, 2 Ti at 1.92–2.02 Å
O ×9 at 0.2637 0.5012 0.6317; neighbours 1 Fe at 1.78 Å, 2 Ti at 2.01–2.15 Å
O ×9 at 0.2374 0.9907 0.6261; neighbours 2 Ti at 1.74–1.94 Å
O ×9 at 0.2339 0.2701 0.6191; neighbours 3 Ti at 1.91–2.00 Å
O ×9 at 0.1748 0.3298 0.4668; neighbours 2 Ti at 1.81–1.84 Å
O ×9 at 0.1682 0.0886 0.4724; neighbours 1 Fe at 1.86 Å, 2 Ti at 1.93–2.02 Å
O ×3 at 0.0000 0.0000 0.6096; neighbours 1 Fe at 1.87 Å, 3 Ti at 2.14 Å
O ×9 at 0.3276 0.1756 0.2890; neighbours 1 Fe at 1.87 Å, 2 Ti at 1.90–2.08 Å
O ×9 at 0.0749 0.9177 0.2769; neighbours 2 Ti at 1.74–1.92 Å
O ×3 at 0.0000 0.0000 0.1347; neighbours 1 Fe at 1.87 Å, 3 Ti at 2.13 Å
Volume 568.6 Å³ per formula unit, formation energy -3073 kcal/mol

Fe7Ti5O18
Space group P1 (No. 1), 60 atoms in the conventional cell
Cell: a = 5.474 Å, b = 9.013 Å, c = 12.572 Å, α = 87.88 °, β = 86.55 °, γ = 84.93 °
Ti ×1 at 0.7024 0.2364 0.1176; neighbours 6 O at 1.89–2.10 Å
Ti ×1 at 0.2905 0.7630 0.3832; neighbours 6 O at 1.84–2.14 Å
Ti ×1 at 0.7085 0.5677 0.2854; neighbours 6 O at 1.83–2.17 Å
Ti ×1 at 0.7967 0.9293 0.7149; neighbours 6 O at 1.86–2.12 Å
Ti ×1 at 0.2069 0.0661 0.2843; neighbours 6 O at 1.84–2.16 Å
Ti ×1 at 0.2119 0.7344 0.6190; neighbours 6 O at 1.86–2.10 Å
Ti ×1 at 0.2987 0.4288 0.7153; neighbours 6 O at 1.85–2.14 Å
Ti ×1 at 0.7122 0.2344 0.6168; neighbours 6 O at 1.87–2.08 Å
Ti ×1 at 0.2031 0.4081 0.9510; neighbours 6 O at 1.84–2.20 Å
Ti ×1 at 0.7042 0.9043 0.9506; neighbours 6 O at 1.87–2.12 Å
Fe ×1 at 0.2839 0.0931 0.0479; neighbours 6 O at 1.92–2.11 Å
Fe ×1 at 0.7878 0.5995 0.0483; neighbours 6 O at 1.93–2.15 Å
Fe ×1 at 0.2060 0.7367 0.1167; neighbours 6 O at 1.94–2.14 Å
Fe ×1 at 0.2919 0.4272 0.2149; neighbours 6 O at 2.03–2.23 Å
Fe ×1 at 0.7092 0.9081 0.4516; neighbours 6 O at 1.99–2.19 Å
Fe ×1 at 0.7932 0.5943 0.5486; neighbours 6 O at 2.02–2.18 Å
Fe ×1 at 0.7866 0.9305 0.2143; neighbours 6 O at 2.01–2.20 Å
Fe ×1 at 0.7865 0.2669 0.3815; neighbours 6 O at 1.93–2.10 Å
Fe ×1 at 0.2137 0.0707 0.7861; neighbours 6 O at 1.98–2.20 Å
Fe ×1 at 0.2084 0.3977 0.4499; neighbours 6 O at 2.00–2.17 Å
Fe ×1 at 0.2928 0.0980 0.5460; neighbours 6 O at 2.06–2.20 Å
Fe ×1 at 0.7163 0.5695 0.7865; neighbours 6 O at 1.99–2.21 Å
Fe ×1 at 0.7883 0.2635 0.8845; neighbours 6 O at 2.02–2.22 Å
Fe ×1 at 0.2917 0.7648 0.8840; neighbours 6 O at 2.03–2.20 Å
O ×1 at 0.6633 0.4415 0.1457; neighbours 2 Ti at 1.89–2.17 Å, 2 Fe at 1.98–2.17 Å
O ×1 at 0.9917 0.2329 0.0268; neighbours 2 Ti at 1.89–2.20 Å, 2 Fe at 1.97–2.16 Å
O ×1 at 0.9788 0.4430 0.3161; neighbours 1 Ti at 1.83 Å, 3 Fe at 2.07–2.16 Å
O ×1 at 0.1595 0.5167 0.0775; neighbours 1 Ti at 1.89 Å, 3 Fe at 2.03–2.15 Å
O ×1 at 0.1594 0.6263 0.4782; neighbours 2 Ti at 1.84–2.10 Å, 2 Fe at 2.09–2.18 Å
O ×1 at 0.1488 0.9475 0.1474; neighbours 3 Fe at 1.94–2.12 Å, 1 Ti at 2.11 Å
O ×1 at 0.3556 0.2011 0.1872; neighbours 2 Ti at 1.89–2.09 Å, 2 Fe at 2.08–2.11 Å
O ×1 at 0.3490 0.6608 0.2523; neighbours 2 Ti at 1.91–2.13 Å, 2 Fe at 1.99–2.23 Å
O ×1 at 0.5030 0.4013 0.3478; neighbours 3 Fe at 1.94–2.08 Å, 1 Ti at 2.06 Å
O ×1 at 0.5008 0.7342 0.0229; neighbours 3 Fe at 1.93–2.14 Å, 1 Ti at 2.12 Å
O ×1 at 0.4843 0.9415 0.3138; neighbours 2 Ti at 1.85–2.14 Å, 2 Fe at 2.01–2.18 Å
O ×1 at 0.6502 0.6827 0.4064; neighbours 2 Ti at 1.87–2.07 Å, 2 Fe at 2.10–2.19 Å
O ×1 at 0.6533 0.0208 0.0727; neighbours 2 Ti at 1.88–2.09 Å, 2 Fe at 2.08–2.11 Å
O ×1 at 0.6510 0.1236 0.4813; neighbours 3 Fe at 1.93–2.11 Å, 1 Ti at 2.07 Å
O ×1 at 0.8480 0.7032 0.1875; neighbours 1 Ti at 1.88 Å, 3 Fe at 2.07–2.14 Å
O ×1 at 0.8522 0.8168 0.5924; neighbours 2 Ti at 1.87–2.08 Å, 2 Fe at 2.09–2.15 Å
O ×1 at 0.8465 0.1610 0.2438; neighbours 2 Ti at 1.89–2.16 Å, 2 Fe at 2.00–2.18 Å
O ×1 at 0.0225 0.8950 0.3500; neighbours 2 Ti at 1.86–2.04 Å, 2 Fe at 2.07–2.20 Å
O ×1 at 0.9893 0.1059 0.6514; neighbours 2 Ti at 1.89–2.09 Å, 2 Fe at 2.06–2.15 Å
O ×1 at 0.1529 0.8456 0.7406; neighbours 2 Ti at 1.86–2.07 Å, 2 Fe at 2.08–2.19 Å
O ×1 at 0.1462 0.1751 0.4050; neighbours 1 Ti at 1.84 Å, 3 Fe at 2.06–2.17 Å
O ×1 at 0.1643 0.2958 0.8158; neighbours 2 Ti at 1.87–2.04 Å, 2 Fe at 2.07–2.22 Å
O ×1 at 0.3428 0.8704 0.5195; neighbours 2 Ti at 1.87–2.05 Å, 2 Fe at 2.08–2.18 Å
O ×1 at 0.3486 0.9840 0.9199; neighbours 3 Fe at 1.92–2.10 Å, 1 Ti at 2.07 Å
O ×1 at 0.3535 0.3209 0.5923; neighbours 2 Ti at 1.85–2.08 Å, 2 Fe at 2.07–2.17 Å
O ×1 at 0.5267 0.0592 0.6826; neighbours 2 Ti at 1.86–2.07 Å, 2 Fe at 2.09–2.20 Å
O ×1 at 0.4859 0.6059 0.6544; neighbours 2 Ti at 1.88–2.07 Å, 2 Fe at 2.08–2.14 Å
O ×1 at 0.4745 0.2756 0.9890; neighbours 2 Ti at 1.90–2.10 Å, 2 Fe at 2.10–2.11 Å
O ×1 at 0.6529 0.3444 0.7404; neighbours 2 Ti at 1.87–2.06 Å, 2 Fe at 2.08–2.19 Å
O ×1 at 0.6633 0.7954 0.8142; neighbours 2 Ti at 1.87–2.04 Å, 2 Fe at 2.07–2.20 Å
O ×1 at 0.8413 0.0432 0.8562; neighbours 2 Ti at 1.87–2.12 Å, 2 Fe at 2.02–2.20 Å
O ×1 at 0.8478 0.3742 0.5217; neighbours 1 Ti at 1.87 Å, 3 Fe at 2.02–2.15 Å
O ×1 at 0.8518 0.4835 0.9214; neighbours 3 Fe at 1.94–2.12 Å, 1 Ti at 2.03 Å
O ×1 at 0.0270 0.5597 0.6830; neighbours 2 Ti at 1.87–2.06 Å, 2 Fe at 2.08–2.18 Å
O ×1 at 0.9784 0.7748 0.9860; neighbours 1 Ti at 1.88 Å, 3 Fe at 2.07–2.12 Å
O ×1 at 0.3435 0.5433 0.8580; neighbours 2 Ti at 1.84–2.14 Å, 2 Fe at 2.03–2.21 Å
Volume 308.2 Å³ per formula unit, formation energy -1674 kcal/mol